Relaxed crystal structure (calculated, ±3 kJ/mol per atom)

Li9Co13O28
Space group P1 (No. 1), 50 atoms in the conventional cell
Cell: a = 7.361 Å, b = 7.983 Å, c = 8.428 Å, α = 102.04 °, β = 104.45 °, γ = 105.36 °
Li ×1 at 0.9051 0.2721 0.2190; neighbours 6 O at 1.97–2.25 Å
Li ×1 at 0.2302 0.1409 0.3499; neighbours 6 O at 2.01–2.25 Å
Li ×1 at 0.3068 0.3605 0.1375; neighbours 6 O at 1.93–2.24 Å
Li ×1 at 0.7074 0.6409 0.8679; neighbours 6 O at 1.97–2.21 Å
Li ×1 at 0.9988 0.4972 0.0035; neighbours 6 O at 1.95–2.14 Å
Li ×1 at 0.7785 0.8712 0.6345; neighbours 6 O at 1.94–2.27 Å
Li ×1 at 0.4191 0.7852 0.7137; neighbours 6 O at 1.97–2.14 Å
Li ×1 at 0.0673 0.7230 0.7957; neighbours 6 O at 2.02–2.20 Å
Li ×1 at 0.1460 0.9414 0.5617; neighbours 6 O at 2.01–2.20 Å
Co ×1 at 0.7182 0.1385 0.8588; neighbours 6 O at 1.82–1.92 Å
Co ×1 at 0.3555 0.0749 0.9354; neighbours 6 O at 1.80–1.91 Å
Co ×1 at 0.0710 0.2106 0.7898; neighbours 6 O at 1.82–1.91 Å
Co ×1 at 0.7812 0.3461 0.6351; neighbours 6 O at 1.87–1.93 Å
Co ×1 at 0.4324 0.2918 0.7221; neighbours 6 O at 1.87–1.90 Å
Co ×1 at 0.1446 0.4299 0.5740; neighbours 6 O at 1.86–1.91 Å
Co ×1 at 0.5009 0.4991 0.4999; neighbours 6 O at 1.86–1.89 Å
Co ×1 at 0.8562 0.5685 0.4259; neighbours 6 O at 1.86–1.91 Å
Co ×1 at 0.5714 0.7137 0.2830; neighbours 6 O at 1.84–1.90 Å
Co ×1 at 0.2179 0.6486 0.3608; neighbours 6 O at 1.86–1.92 Å
Co ×1 at 0.9276 0.7882 0.2089; neighbours 6 O at 1.80–1.93 Å
Co ×1 at 0.6459 0.9261 0.0686; neighbours 6 O at 1.81–1.94 Å
Co ×1 at 0.2818 0.8598 0.1398; neighbours 6 O at 1.81–1.93 Å
O ×1 at 0.9043 0.0053 0.2006; neighbours 2 Co at 1.80 Å, 2 Li at 2.10–2.25 Å
O ×1 at 0.7977 0.1229 0.6619; neighbours 3 Co at 1.87 Å, 1 Li at 1.94 Å
O ×1 at 0.4399 0.0620 0.7402; neighbours 3 Co at 1.89–1.91 Å, 2 Li at 2.13 Å
O ×1 at 0.9853 0.2436 0.9761; neighbours 2 Co at 1.83 Å, 3 Li at 1.96–2.25 Å
O ×1 at 0.2919 0.0856 0.1294; neighbours 2 Co at 1.80 Å, 2 Li at 2.01–2.15 Å
O ×1 at 0.6351 0.1546 0.0530; neighbours 3 Co at 1.88–1.91 Å, 1 Li at 1.97 Å
O ×1 at 0.7088 0.3700 0.8352; neighbours 3 Co at 1.88–1.92 Å, 2 Li at 2.08–2.13 Å
O ×1 at 0.3447 0.3020 0.9162; neighbours 3 Co at 1.87–1.90 Å, 1 Li at 1.93 Å
O ×1 at 0.5069 0.2738 0.5233; neighbours 3 Co at 1.86–1.88 Å, 1 Li at 2.03 Å
O ×1 at 0.8746 0.3458 0.4483; neighbours 3 Co at 1.86 Å, 1 Li at 1.99 Å
O ×1 at 0.1617 0.2045 0.5954; neighbours 3 Co at 1.87–1.91 Å, 2 Li at 2.03–2.24 Å
O ×1 at 0.0527 0.4382 0.7636; neighbours 3 Co at 1.88–1.91 Å, 2 Li at 2.14–2.20 Å
O ×1 at 0.4226 0.5201 0.6972; neighbours 3 Co at 1.88–1.91 Å, 2 Li at 2.06–2.10 Å
O ×1 at 0.7761 0.5844 0.6259; neighbours 3 Co at 1.89–1.93 Å, 3 Li at 2.10–2.27 Å
O ×1 at 0.2256 0.4135 0.3744; neighbours 3 Co at 1.89–1.92 Å, 3 Li at 2.15–2.23 Å
O ×1 at 0.5835 0.4878 0.3076; neighbours 3 Co at 1.86–1.88 Å, 1 Li at 2.02 Å
O ×1 at 0.9464 0.5591 0.2362; neighbours 3 Co at 1.87–1.93 Å, 2 Li at 2.08–2.20 Å
O ×1 at 0.8468 0.7977 0.4083; neighbours 3 Co at 1.88–1.91 Å, 2 Li at 2.10 Å
O ×1 at 0.1329 0.6626 0.5586; neighbours 3 Co at 1.91 Å, 3 Li at 2.03–2.20 Å
O ×1 at 0.4941 0.7294 0.4833; neighbours 3 Co at 1.89–1.90 Å, 2 Li at 2.02–2.14 Å
O ×1 at 0.6547 0.6975 0.0875; neighbours 3 Co at 1.87–1.89 Å, 1 Li at 1.97 Å
O ×1 at 0.2959 0.6284 0.1657; neighbours 3 Co at 1.86–1.93 Å, 2 Li at 2.11–2.13 Å
O ×1 at 0.3632 0.8424 0.9432; neighbours 3 Co at 1.89–1.94 Å, 2 Li at 2.06 Å
O ×1 at 0.6976 0.9068 0.8614; neighbours 2 Co at 1.82–1.86 Å, 3 Li at 1.97–2.15 Å
O ×1 at 0.0109 0.7472 0.0206; neighbours 2 Co at 1.84–1.86 Å, 3 Li at 1.95–2.12 Å
O ×1 at 0.5541 0.9324 0.2556; neighbours 3 Co at 1.84–1.86 Å
O ×1 at 0.2017 0.8783 0.3388; neighbours 3 Co at 1.89–1.91 Å, 2 Li at 2.01–2.03 Å
O ×1 at 0.0947 0.9891 0.7880; neighbours 2 Co at 1.82–1.86 Å, 3 Li at 2.01–2.19 Å
Volume 442.0 Å³ per formula unit, formation energy -7058 kJ/mol